# Crystal structures (computed, ±0.05 eV/atom)

Rb2FeAuF6
Space group Fm-3m (No. 225), 40 atoms in the conventional cell
Cell: a = 8.696 Å
Rb ×8; neighbours 12 F at 3.08 Å
Fe ×4; neighbours 6 F at 1.93 Å
Au ×4
F ×24; neighbours 1 Fe at 1.93 Å, 4 Rb at 3.08 Å
Volume 164.4 Å³ per formula unit, formation energy -2.310 eV/atom

---

Hg3In
Space group P6_3/mmc (No. 194), 8 atoms in the conventional cell
Cell: a = 6.430 Å, c = 5.307 Å
In ×2; neighbours 12 Hg at 3.22–3.25 Å
Hg ×6; neighbours 8 Hg at 3.19–3.24 Å, 4 In at 3.22–3.25 Å
Volume 95.0 Å³ per formula unit, formation energy -0.015 eV/atom

---

# Crystal structures (±0.05 eV per atom)

LiPrSn
Space group P6_3mc (No. 186), 24 atoms in the conventional cell
Cell: a = 9.423 Å, c = 7.704 Å
Li ×6 at 0.1667 0.3334 0.2133; neighbours 3 Sn at 2.73–2.76 Å, 6 Pr at 3.17–3.51 Å
Li ×2 at 0.3333 0.6667 0.8212; neighbours 4 Sn at 2.75–3.19 Å, 6 Pr at 3.23–3.52 Å
Pr ×6 at 0.5111 0.0221 0.0046; neighbours 6 Li at 3.23–3.52 Å, 6 Sn at 3.28–3.40 Å, 8 Pr at 3.87–5.02 Å
Pr ×2 at 0.0000 0.0000 0.0020; neighbours 6 Li at 3.17–3.51 Å, 6 Sn at 3.25–3.43 Å, 8 Pr at 3.85–4.71 Å
Sn ×6 at 0.1667 0.3334 0.7723; neighbours 3 Li at 2.75 Å, 6 Pr at 3.25–3.43 Å
Sn ×2 at 0.3333 0.6667 0.2357; neighbours 4 Li at 2.73–3.19 Å, 6 Pr at 3.28–3.40 Å
Volume 74.0 Å³ per formula unit, formation energy -2.31 eV per formula unit
Same arrangement of atoms: LiNdSn, LiCeSn

---

Ca3Ni8In4
Space group P6_3mc (No. 186), 30 atoms in the conventional cell
Cell: a = 8.910 Å, c = 7.480 Å
Ca ×6 at 0.5291 0.0581 0.7339; neighbours 8 Ni at 3.13–3.46 Å, 6 In at 3.17–3.30 Å, 4 Ca at 3.68–3.85 Å
In ×2 at 0.6667 0.3333 0.0715; neighbours 4 Ni at 2.62–2.66 Å, 6 Ca at 3.26–3.30 Å
In ×6 at 0.6624 0.8312 0.9310; neighbours 8 Ni at 2.54–2.76 Å, 4 Ca at 3.17–3.27 Å
Ni ×2 at 0.0000 0.0000 0.5023; neighbours 9 Ni at 2.40–2.53 Å, 3 In at 2.66 Å
Ni ×2 at 0.3333 0.6667 0.9217; neighbours 4 In at 2.54–2.62 Å, 6 Ca at 3.16–3.33 Å
Ni ×6 at 0.1973 0.0986 0.7502; neighbours 7 Ni at 2.40–2.64 Å, 3 In at 2.62–2.64 Å, 2 Ca at 3.15 Å
Ni ×6 at 0.3223 0.1612 0.0623; neighbours 4 Ni at 2.53–2.59 Å, 4 In at 2.66–2.76 Å, 4 Ca at 3.13–3.46 Å
Volume 257.1 Å³ per formula unit, formation energy -4.36 eV per formula unit
Same arrangement of atoms: Y3Co8Sn4, Ho3Co8Sn4, Dy3Co8Sn4, Pr3Co8Sn4